## Polymorphs of Mg6FeCu (calculated, ±5 kJ/mol)

a) Amm2, 151.0 Å³ per formula unit, relative energy 27.1 kJ/mol; a = 4.758 Å, b = 6.112 Å, c = 10.382 Å
   Mg (0.000, 0.749, 0.084): 8 Mg at 2.97–3.07 Å, 2 Fe at 2.99–3.03 Å, 2 Cu at 3.01 Å
   Mg (0.500, 0.751, 0.911): 8 Mg at 2.90–3.13 Å, 2 Fe at 2.94 Å, 2 Cu at 2.94 Å
   Mg (0.500, 0.500, 0.173): 2 Fe at 2.90 Å, 10 Mg at 2.90–3.13 Å
   Mg (0.500, 0.500, 0.673): 2 Cu at 2.90 Å, 10 Mg at 2.91–3.12 Å
   Fe (0.000, 0.500, 0.332): 10 Mg at 2.90–3.03 Å, 2 Cu at 3.06 Å
   Cu (0.000, 0.500, 0.833): 10 Mg at 2.90–3.01 Å, 2 Fe at 3.06 Å

b) Amm2, 150.4 Å³ per formula unit, relative energy 0.0 kJ/mol; a = 4.535 Å, b = 7.095 Å, c = 9.349 Å
   Mg (0.000, 0.286, 0.864): 2 Cu at 2.76 Å, 9 Mg at 2.90–3.43 Å, 2 Fe at 2.93–2.98 Å
   Mg (0.000, 0.500, 0.128): 10 Mg at 2.90–3.26 Å, 2 Cu at 3.07 Å
   Mg (0.500, 0.220, 0.134): 2 Fe at 2.78 Å, 9 Mg at 2.86–3.43 Å, 2 Cu at 2.91–2.99 Å
   Mg (0.500, 0.500, 0.378): 10 Mg at 2.86–3.26 Å, 2 Fe at 3.01 Å
   Fe (0.000, 0.500, 0.590): 10 Mg at 2.78–3.01 Å
   Cu (0.500, 0.500, 0.907): 10 Mg at 2.76–3.07 Å

---

## Polymorphs of Mg6FeHfO8 (±2 kcal/mol)

1) Amm2, 155.3 Å³ per formula unit, energy above the lowest 0.0 kcal/mol; a = 8.638 Å, b = 6.035 Å, c = 5.958 Å
   Hf: 6 O at 2.13–2.20 Å
   Mg: 6 O at 2.03–2.22 Å
   Fe: 6 O at 2.06–2.31 Å
   O: 2 to 6 Mg at 2.03–2.22 Å, 0 to 2 Fe at 2.06–2.31 Å, 0 to 2 Hf at 2.13–2.20 Å
2) P4/mmm, 159.8 Å³ per formula unit, energy above the lowest 30.5 kcal/mol; a = 4.282 Å, c = 8.712 Å
   Hf: 6 O at 2.07–2.14 Å
   Mg: 6 O at 2.01–2.34 Å
   Fe: 6 O at 2.14–2.29 Å
   O: 0 to 2 Hf at 2.07–2.14 Å, 4 to 6 Mg at 2.01–2.34 Å, 0 to 2 Fe at 2.14–2.29 Å

---

## Polymorphs of Mg6FeNbO8

1) P4/mmm, 156.8 Å³ per formula unit, relative energy 18.7 kcal/mol; a = 4.288 Å, c = 8.530 Å
   Mg: 6 O at 2.08–2.19 Å
   Nb: 6 O at 2.14–2.21 Å
   Fe: 6 O at 2.06–2.14 Å
   O: 0 to 2 Fe at 2.06–2.14 Å, 4 to 6 Mg at 2.08–2.19 Å, 0 to 2 Nb at 2.14–2.21 Å

2) Amm2, 153.6 Å³ per formula unit, relative energy 0.0 kcal/mol; a = 8.592 Å, b = 6.044 Å, c = 5.916 Å
   Mg: 6 O at 2.06–2.20 Å
   Nb: 6 O at 2.13–2.22 Å, 1 Fe at 2.47 Å
   Fe: 6 O at 2.05–2.26 Å, 1 Nb at 2.47 Å
   O: 2 to 6 Mg at 2.06–2.20 Å, 0 to 2 Fe at 2.05–2.26 Å, 0 to 2 Nb at 2.13–2.22 Å

---

## Polymorphs of Mg6FeSi (±5 kJ/mol)

A) Amm2, 151.6 Å³ per formula unit, energy above the lowest 0.0 kJ/mol; a = 4.776 Å, b = 6.085 Å, c = 10.431 Å
   Mg (0.500, 0.256, 0.087): 2 Fe at 2.88–3.16 Å, 8 Mg at 2.97–3.11 Å, 2 Si at 2.97 Å
   Mg (0.500, 0.500, 0.835): 10 Mg at 2.96–3.02 Å, 2 Fe at 3.04 Å
   Mg (0.000, 0.239, 0.911): 1 Si at 2.82 Å, 8 Mg at 2.91–3.17 Å, 2 Fe at 2.94 Å
   Mg (0.000, 0.500, 0.667): 10 Mg at 2.96–3.05 Å, 2 Si at 3.04 Å
   Fe (0.500, 0.500, 0.324): 2 Si at 2.83 Å, 10 Mg at 2.88–3.16 Å
   Si (0.000, 0.500, 0.179): 8 Mg at 2.82–3.04 Å, 2 Fe at 2.83 Å

B) Amm2, 152.8 Å³ per formula unit, energy above the lowest 10.7 kJ/mol; a = 4.814 Å, b = 6.059 Å, c = 10.474 Å
   Mg (0.500, 0.251, 0.417): 8 Mg at 2.99–3.04 Å, 2 Fe at 3.01–3.04 Å, 2 Si at 3.01–3.04 Å
   Mg (0.000, 0.245, 0.586): 8 Mg at 2.92–3.13 Å, 2 Fe at 2.95 Å, 2 Si at 2.99 Å
   Mg (0.000, 0.000, 0.827): 10 Mg at 2.92–3.13 Å, 2 Fe at 2.92 Å
   Mg (0.000, 0.000, 0.329): 2 Si at 2.93 Å, 10 Mg at 2.98–3.07 Å
   Fe (0.500, 0.000, 0.668): 10 Mg at 2.92–3.04 Å, 2 Si at 3.03 Å
   Si (0.500, 0.000, 0.169): 10 Mg at 2.93–3.04 Å, 2 Fe at 3.03 Å

---

## Polymorphs of Mg6FeSiO8 (±10 kJ/mol)

1) Cm, 156.2 Å³ per formula unit, relative energy 37.4 kJ/mol; a = 6.016 Å, b = 6.220 Å, c = 8.350 Å, β = 90.0 °
   Mg: 6 O at 2.05–2.40 Å
   Fe: 6 O at 1.99–2.17 Å
   Si: 3 O at 1.67–2.02 Å
   O: 0 to 2 Fe at 1.99–2.17 Å, 4 to 6 Mg at 2.05–2.40 Å, 0 to 1 Si at 1.67–2.02 Å

2) Cm, 155.2 Å³ per formula unit, relative energy 0.0 kJ/mol; a = 5.945 Å, b = 6.189 Å, c = 8.438 Å, β = 90.1 °
   Mg: 6 O at 1.98–2.22 Å
   Fe: 6 O at 2.01–2.56 Å
   Si: 3 O at 1.66–1.96 Å
   O: 2 to 6 Mg at 1.98–2.22 Å, 0 to 2 Fe at 2.01–2.56 Å, 0 to 1 Si at 1.66–1.96 Å

---

## Polymorphs of Mg6FeSn (±7 meV/atom)

a) Amm2, 163.3 Å³ per formula unit, relative energy 0 meV/atom; a = 4.929 Å, b = 6.224 Å, c = 10.647 Å
   Mg (0.000, 0.246, 0.082): 2 Fe at 3.03–3.14 Å, 8 Mg at 3.04–3.17 Å, 2 Sn at 3.08 Å
   Mg (0.000, 0.500, 0.834): 10 Mg at 3.04–3.09 Å, 2 Fe at 3.11 Å
   Mg (0.500, 0.240, 0.912): 2 Sn at 2.97–3.19 Å, 8 Mg at 2.99–3.23 Å, 2 Fe at 2.99 Å
   Mg (0.500, 0.500, 0.668): 10 Mg at 3.04–3.11 Å, 2 Sn at 3.11 Å
   Fe (0.000, 0.500, 0.337): 10 Mg at 2.99–3.14 Å, 2 Sn at 3.03 Å
   Sn (0.500, 0.500, 0.171): 10 Mg at 2.97–3.19 Å, 2 Fe at 3.03 Å

b) Amm2, 164.3 Å³ per formula unit, relative energy 6 meV/atom; a = 4.946 Å, b = 6.186 Å, c = 10.742 Å
   Mg (0.500, 0.248, 0.416): 8 Mg at 3.05–3.12 Å, 2 Fe at 3.08–3.12 Å, 2 Sn at 3.09–3.11 Å
   Mg (0.000, 0.762, 0.085): 8 Mg at 2.94–3.24 Å, 2 Fe at 3.01 Å, 2 Sn at 3.09 Å
   Mg (0.000, 0.000, 0.327): 10 Mg at 2.99–3.21 Å, 2 Fe at 3.01 Å
   Mg (0.000, 0.500, 0.335): 10 Mg at 3.05–3.14 Å, 2 Sn at 3.06 Å
   Fe (0.500, 0.000, 0.168): 10 Mg at 3.01–3.12 Å, 2 Sn at 3.09 Å
   Sn (0.500, 0.500, 0.168): 10 Mg at 3.06–3.11 Å, 2 Fe at 3.09 Å